## Crystal structures (computed, from a machine-learned potential, ±0.03 eV/atom)

Li6V3P8O29
Space group P1 (No. 1), 92 atoms in the conventional cell
Cell: a = 9.595 Å, b = 9.639 Å, c = 13.851 Å, α = 88.93 °, β = 88.36 °, γ = 60.31 °
Li: neighbours 3 to 5 O at 1.84–2.38 Å
V: neighbours 6 O at 1.73–2.03 Å
P: neighbours 4 O at 1.46–1.61 Å
O: neighbours 1 to 2 P at 1.46–1.61 Å, 0 to 3 Li at 1.84–2.38 Å, 0 to 1 V at 1.73–2.03 Å
Volume 556.2 Å³ per formula unit, formation energy -2.532 eV/atom

Li3V5P7O29
Space group P1 (No. 1), 88 atoms in the conventional cell
Cell: a = 6.225 Å, b = 10.275 Å, c = 18.227 Å, α = 89.72 °, β = 84.12 °, γ = 72.42 °
Li: neighbours 3 to 5 O at 1.89–2.31 Å
V: neighbours 6 O at 1.63–2.43 Å
P: neighbours 4 O at 1.50–1.63 Å
O: neighbours 0 to 2 P at 1.50–1.63 Å, 0 to 2 V at 1.63–2.43 Å, 0 to 2 Li at 1.89–2.31 Å
Volume 552.6 Å³ per formula unit, formation energy -2.486 eV/atom